# Crystal structure (computed, ±0.05 eV per atom)

MgH12S2O12
Space group P1 (No. 1), 27 atoms in the conventional cell
Cell: a = 6.076 Å, b = 7.280 Å, c = 7.758 Å, α = 111.87 °, β = 101.51 °, γ = 99.56 °
Mg ×1; neighbours 6 O at 1.93–2.52 Å
H ×1; neighbours 1 O at 0.99 Å
H ×1; neighbours 1 O at 1.00 Å
H ×1; neighbours 1 O at 0.99 Å
H ×1; neighbours 1 O at 0.97 Å
H ×1
H ×1
H ×1; neighbours 1 O at 1.01 Å
H ×1; neighbours 1 O at 0.98 Å
H ×1; neighbours 1 O at 1.07 Å
H ×1; neighbours 1 O at 1.02 Å
H ×1
H ×1
S ×1; neighbours 2 O at 1.49–1.57 Å, 1 S at 2.24 Å
S ×1; neighbours 2 O at 1.46–1.49 Å, 1 S at 2.24 Å
O ×1; neighbours 1 O at 1.44 Å, 1 Mg at 1.97 Å
O ×1; neighbours 1 O at 1.42 Å, 1 Mg at 1.93 Å
O ×1; neighbours 1 H at 1.00 Å, 1 O at 1.49 Å, 1 Mg at 2.14 Å
O ×1; neighbours 1 H at 0.99 Å, 1 O at 1.47 Å, 1 Mg at 2.19 Å
O ×1; neighbours 2 O at 1.44–1.47 Å, 1 Mg at 2.47 Å
O ×1; neighbours 2 O at 1.42–1.49 Å, 1 Mg at 2.52 Å
O ×1; neighbours 3 H at 0.99–1.02 Å
O ×1; neighbours 2 H at 0.97 Å
O ×1; neighbours 1 S at 1.49 Å
O ×1; neighbours 1 S at 1.46 Å
O ×1; neighbours 1 H at 1.07 Å, 1 S at 1.57 Å
O ×1; neighbours 1 S at 1.49 Å
Volume 301.0 Å³ per formula unit, formation energy −19.01 eV per formula unit

# Crystal structures

### Cu3As2O8
Space group P-1 (No. 2), 13 atoms in the conventional cell
Cell: a = 5.019 Å, b = 5.411 Å, c = 6.339 Å, α = 70.69 °, β = 86.28 °, γ = 68.39 °
Cu ×1 at 0.0000 0.0000 0.0000; neighbours 4 O at 1.91–1.97 Å
Cu ×2 at 0.2654 0.2050 0.3270; neighbours 5 O at 1.93–2.37 Å
As ×2 at 0.3626 0.3525 0.7803; neighbours 4 O at 1.65–1.71 Å
O ×2 at 0.6212 0.8684 0.3640; neighbours 1 As at 1.71 Å, 2 Cu at 1.94–1.98 Å
O ×2 at 0.7792 0.7866 0.9781; neighbours 1 As at 1.71 Å, 2 Cu at 1.91–1.95 Å
O ×2 at 0.3140 0.6479 0.1651; neighbours 1 As at 1.68 Å, 2 Cu at 1.97–2.37 Å
O ×2 at 0.1442 0.6760 0.6404; neighbours 1 As at 1.65 Å, 1 Cu at 1.93 Å
Volume 150.7 Å³ per formula unit, formation energy -15.87 eV per formula unit

---

### MgMo3WTe4S4
Space group Cm (No. 8), 26 atoms in the conventional cell
Cell: a = 5.792 Å, b = 3.344 Å, c = 38.574 Å, β = 92.96 °
Mg ×2 at 0.1148 0.0000 0.6235; neighbours 2 S at 2.65 Å
Te ×2 at 0.1672 0.5000 0.2976; neighbours 3 W at 2.69 Å
Te ×2 at 0.5568 0.0000 0.9493; neighbours 3 Mo at 2.68 Å
Te ×2 at 0.5234 0.0000 0.8524; neighbours 3 Mo at 2.69 Å
Te ×2 at 0.2008 0.5000 0.3949; neighbours 3 W at 2.69 Å
Mo ×2 at 0.2068 0.0000 0.9009; neighbours 6 Te at 2.68 Å, 6 Mo at 3.34 Å
Mo ×2 at 0.2436 0.5000 0.5159; neighbours 6 S at 2.44 Å
Mo ×2 at 0.4804 0.0000 0.7311; neighbours 6 S at 2.44 Å
W ×2 at 0.0173 0.0000 0.3462; neighbours 6 Te at 2.69 Å, 6 W at 3.34 Å
S ×2 at 0.1337 0.0000 0.6922; neighbours 3 Mo at 2.44 Å, 1 Mg at 2.65 Å
S ×2 at 0.0903 0.0000 0.5548; neighbours 3 Mo at 2.44 Å, 1 Mg at 2.65 Å
S ×2 at 0.0635 0.0000 0.4771; neighbours 3 Mo at 2.44 Å
S ×2 at 0.1604 0.0000 0.7699; neighbours 3 Mo at 2.44 Å
Volume 373.1 Å³ per formula unit, formation energy -5.98 eV per formula unit

---

### MgMo2H4Cl4O6
Space group Pm (No. 6), 17 atoms in the conventional cell
Cell: a = 3.782 Å, b = 8.602 Å, c = 8.014 Å, β = 90.55 °
Mg ×1 at 0.7297 0.0000 0.4148; neighbours 3 O at 1.95–2.26 Å, 2 Cl at 2.40 Å
Mo ×1 at 0.7626 0.5000 0.2086; neighbours 4 O at 1.66–2.36 Å, 2 Cl at 2.47 Å
Mo ×1 at 0.2340 0.0000 0.7043; neighbours 4 O at 1.84–2.22 Å, 2 Cl at 2.35 Å
H ×2 at 0.8647 0.5882 0.5644; neighbours 1 O at 0.97 Å
H ×2 at 0.1319 0.9092 0.0337; neighbours 1 O at 0.97 Å
Cl ×2 at 0.7584 0.7866 0.2227; neighbours 1 Mg at 2.40 Å, 1 Mo at 2.47 Å
Cl ×2 at 0.2345 0.7314 0.7587; neighbours 1 Mo at 2.35 Å
O ×1 at 0.7700 0.5000 0.5035; neighbours 2 H at 0.97 Å, 1 Mo at 2.36 Å
O ×1 at 0.2341 0.0000 0.9811; neighbours 2 H at 0.97 Å, 1 Mo at 2.22 Å
O ×1 at 0.7601 0.5000 0.0019; neighbours 1 Mo at 1.66 Å
O ×1 at 0.2318 0.0000 0.4742; neighbours 1 Mo at 1.84 Å, 2 Mg at 1.95 Å
O ×1 at 0.2649 0.5000 0.2474; neighbours 2 Mo at 1.91 Å
O ×1 at 0.7337 0.0000 0.6965; neighbours 2 Mo at 1.89 Å, 1 Mg at 2.26 Å
Volume 260.7 Å³ per formula unit, formation energy -25.33 eV per formula unit